# Crystal structures of NdPtSn (calculated, machine-learned potential, ±7 meV/atom)

a) Pnma, 66.8 Å³ per formula unit, energy above the lowest 3 meV/atom; a = 7.331 Å, b = 4.594 Å, c = 7.935 Å
   Nd (0.488, 0.750, 0.697): 6 Pt at 3.05–3.53 Å, 6 Sn at 3.20–3.36 Å, 6 Nd at 3.76–4.59 Å
   Sn (0.677, 0.250, 0.916): 4 Pt at 2.69–2.85 Å, 6 Nd at 3.20–3.36 Å
   Pt (0.789, 0.250, 0.590): 4 Sn at 2.69–2.85 Å, 6 Nd at 3.05–3.53 Å
b) P-62m, 66.2 Å³ per formula unit, energy above the lowest 0 meV/atom; a = 7.503 Å, c = 4.073 Å
   Nd (0.590, 0.590, 0.500): 5 Pt at 3.05–3.07 Å, 6 Sn at 3.24–3.37 Å, 6 Nd at 3.93–4.07 Å
   Sn (0.000, 0.745, 0.000): 4 Pt at 2.79–2.84 Å, 6 Nd at 3.24–3.37 Å, 2 Sn at 3.31 Å
   Pt (0.000, 0.000, 0.500): 6 Sn at 2.79 Å, 3 Nd at 3.07 Å
   Pt (0.333, 0.667, 0.000): 3 Sn at 2.84 Å, 6 Nd at 3.05 Å

# Crystal structures of NdRh3 (±0.6 kcal/mol)

A) Cmmm, 65.7 Å³ per formula unit, energy above the lowest 23.7 kcal/mol; a = 5.721 Å, b = 7.688 Å, c = 2.989 Å
   Nd (0.000, 0.500, 0.000): 16 Rh at 2.82–4.14 Å, 6 Nd at 2.99–4.79 Å
   Rh (0.750, 0.250, 0.500): 8 Rh at 2.82–2.99 Å, 4 Nd at 2.82 Å
   Rh (0.500, 0.500, 0.000): 10 Rh at 2.82–2.99 Å, 8 Nd at 2.86–4.14 Å

B) P6_3/mmc, 69.4 Å³ per formula unit, energy above the lowest 0.0 kcal/mol; a = 5.253 Å, c = 17.427 Å
   Nd (0.667, 0.333, 0.042): 12 Rh at 3.02–3.31 Å, 4 Nd at 3.37–3.63 Å
   Nd (0.667, 0.333, 0.250): 18 Rh at 3.03–3.39 Å, 2 Nd at 3.63 Å
   Rh (0.334, 0.167, 0.627): 7 Rh at 2.62–2.68 Å, 5 Nd at 3.02–3.39 Å
   Rh (0.000, 0.000, 0.750): 9 Rh at 2.63–3.03 Å, 3 Nd at 3.03 Å
   Rh (0.667, 0.333, 0.750): 9 Rh at 2.62–3.03 Å, 3 Nd at 3.03 Å
   Rh (0.000, 0.000, 0.500): 6 Rh at 2.68 Å, 6 Nd at 3.12 Å